Crystal structures (calculated, machine-learned potential, ±0.7 kcal/mol per atom)

K4MgMo2S2O6
Space group P1 (No. 1), 15 atoms in the conventional cell
Cell: a = 6.020 Å, b = 6.879 Å, c = 7.685 Å, α = 77.15 °, β = 86.30 °, γ = 75.00 °
K ×1 at 0.4880 0.0487 0.6905; neighbours 4 O at 2.62–3.41 Å, 2 S at 3.14–3.34 Å
K ×1 at 0.4629 0.0350 0.1486; neighbours 5 O at 2.62–2.87 Å, 1 S at 3.15 Å
K ×1 at 0.8829 0.2756 0.3646; neighbours 4 O at 2.66–2.92 Å, 3 S at 3.13–3.56 Å
K ×1 at 0.1631 0.6948 0.6708; neighbours 4 O at 2.76–2.84 Å, 3 S at 3.06–3.54 Å
Mg ×1 at 0.5859 0.5542 0.0248; neighbours 3 O at 1.97–2.05 Å, 2 S at 2.60–2.78 Å
Mo ×1 at 0.9328 0.2663 0.8311; neighbours 3 O at 1.77–1.87 Å, 1 S at 2.33 Å
Mo ×1 at 0.0857 0.7197 0.1822; neighbours 3 O at 1.75–1.88 Å, 1 S at 2.32 Å
S ×1 at 0.7014 0.5815 0.6898; neighbours 1 Mo at 2.33 Å, 1 Mg at 2.60 Å, 4 K at 3.06–3.56 Å
S ×1 at 0.3390 0.4202 0.3262; neighbours 1 Mo at 2.32 Å, 1 Mg at 2.78 Å, 5 K at 3.13–3.54 Å
O ×1 at 0.9126 0.0801 0.7089; neighbours 1 Mo at 1.78 Å, 4 K at 2.64–3.41 Å
O ×1 at 0.0799 0.8982 0.3148; neighbours 1 Mo at 1.75 Å, 3 K at 2.66–2.84 Å
O ×1 at 0.2081 0.2931 0.8711; neighbours 1 Mo at 1.77 Å, 3 K at 2.62–2.80 Å
O ×1 at 0.7528 0.2629 0.0396; neighbours 1 Mo at 1.87 Å, 1 Mg at 1.98 Å, 2 K at 2.62–2.69 Å
O ×1 at 0.8197 0.6746 0.1185; neighbours 1 Mo at 1.82 Å, 1 Mg at 2.05 Å, 2 K at 2.87–2.92 Å
O ×1 at 0.2935 0.7692 0.9935; neighbours 1 Mo at 1.88 Å, 1 Mg at 1.97 Å, 3 K at 2.81–3.05 Å
Volume 299.7 Å³ per formula unit, formation energy -636 kcal/mol

K4MgMo2S2O6
Space group C2 (No. 5), 30 atoms in the conventional cell
Cell: a = 11.119 Å, b = 6.334 Å, c = 9.070 Å, β = 104.18 °
K ×4 at 0.5915 0.9766 0.8862; neighbours 6 O at 2.60–3.40 Å, 1 S at 3.15 Å
K ×4 at 0.7877 0.9759 0.2991; neighbours 3 O at 2.66–2.77 Å, 3 S at 3.09–3.47 Å
Mg ×2 at 0.0000 0.2797 0.5000; neighbours 2 O at 1.94 Å, 2 S at 2.45 Å
Mo ×4 at 0.8704 0.9946 0.7751; neighbours 3 O at 1.77–1.88 Å, 1 S at 2.33 Å
S ×4 at 0.6851 1.0000 0.5862; neighbours 1 Mo at 2.33 Å, 1 Mg at 2.45 Å, 4 K at 3.09–3.47 Å
O ×4 at 0.9832 0.1202 0.6766; neighbours 1 Mo at 1.88 Å, 1 Mg at 1.94 Å, 2 K at 2.66–3.01 Å
O ×4 at 0.8405 0.1827 0.9078; neighbours 1 Mo at 1.78 Å, 4 K at 2.61–3.40 Å
O ×4 at 0.9014 0.7300 0.8342; neighbours 1 Mo at 1.77 Å, 3 K at 2.60–2.99 Å
Volume 309.7 Å³ per formula unit, formation energy -622 kcal/mol

K2MgSm2Mo4O16
Space group C2 (No. 5), 50 atoms in the conventional cell
Cell: a = 10.804 Å, b = 10.707 Å, c = 7.433 Å, β = 130.07 °
K ×2 at 0.0000 0.8818 0.0000; neighbours 10 O at 2.56–3.47 Å
K ×2 at 0.0000 0.2054 0.5000; neighbours 10 O at 2.79–3.15 Å
Sm ×2 at 0.0000 0.2312 0.0000; neighbours 8 O at 2.30–2.72 Å
Sm ×2 at 0.0000 0.7561 0.5000; neighbours 8 O at 2.31–2.71 Å
Mg ×2 at 0.0000 0.6197 0.0000; neighbours 4 O at 1.89–1.99 Å
Mo ×4 at 0.7922 0.4851 0.0317; neighbours 6 O at 1.79–2.18 Å
Mo ×4 at 0.2035 0.4992 0.4705; neighbours 6 O at 1.78–2.27 Å
O ×4 at 0.7837 0.5645 0.7792; neighbours 1 Mg at 1.89 Å, 2 Mo at 2.01–2.07 Å, 1 K at 2.79 Å
O ×4 at 0.1857 0.4370 0.6870; neighbours 2 Mo at 1.86–2.01 Å, 2 K at 2.67–2.92 Å
O ×4 at 0.2707 0.3360 0.1121; neighbours 1 Mo at 1.79 Å, 2 Sm at 2.45–2.72 Å, 1 K at 3.12 Å
O ×4 at 0.7290 0.6501 0.3848; neighbours 1 Mo at 1.81 Å, 2 Sm at 2.44–2.71 Å, 1 K at 3.15 Å
O ×4 at 0.0284 0.3960 0.2235; neighbours 2 Mo at 1.92–2.18 Å, 1 Sm at 2.30 Å, 1 K at 3.05 Å
O ×4 at 0.9747 0.6159 0.2424; neighbours 1 Mg at 1.99 Å, 2 Mo at 2.08–2.27 Å, 1 Sm at 2.31 Å, 1 K at 3.47 Å
O ×4 at 0.6229 0.5814 0.9377; neighbours 1 Mo at 1.80 Å, 1 Sm at 2.31 Å, 2 K at 2.71–2.92 Å
O ×4 at 0.3730 0.4062 0.5693; neighbours 1 Mo at 1.78 Å, 1 Sm at 2.38 Å, 1 K at 2.56 Å
Volume 329.0 Å³ per formula unit, formation energy -1414 kcal/mol